# Relaxed crystal structures (computed, ±0.7 kcal/mol per atom)

XeTcO4F5
Space group Cmc2_1 (No. 36), 44 atoms in the conventional cell
Cell: a = 7.896 Å, b = 16.222 Å, c = 5.199 Å
Tc ×4 at 0.0000 0.5963 0.8998; neighbours 2 O at 1.65 Å, 4 F at 1.85–2.09 Å
Xe ×4 at 0.5000 0.6228 0.5569; neighbours 2 O at 1.74 Å, 2 F at 1.91–1.96 Å
O ×4 at 0.0000 0.6763 0.7032; neighbours 1 Tc at 1.65 Å
O ×8 at 0.1769 0.8270 0.9328; neighbours 1 Xe at 1.74 Å
O ×4 at 0.0000 0.6411 0.1853; neighbours 1 Tc at 1.65 Å
F ×8 at 0.7712 0.5714 0.8821; neighbours 1 Tc at 1.85 Å
F ×4 at 0.0000 0.9549 0.7693; neighbours 1 Xe at 1.96 Å
F ×4 at 0.5000 0.6914 0.8565; neighbours 1 Xe at 1.91 Å
F ×4 at 0.0000 0.5186 0.5801; neighbours 2 Tc at 2.09 Å
Volume 166.5 Å³ per formula unit, formation energy -206 kcal/mol

Te2O3F2
Space group P-1 (No. 2), 14 atoms in the conventional cell
Cell: a = 5.112 Å, b = 6.216 Å, c = 6.836 Å, α = 98.43 °, β = 110.42 °, γ = 93.08 °
Te ×2 at 0.6139 0.9040 0.2132; neighbours 3 O at 1.87–2.16 Å, 1 F at 1.92 Å
Te ×2 at 0.8668 0.5235 0.7575; neighbours 3 O at 1.88–2.12 Å, 1 F at 1.99 Å
O ×2 at 0.8866 0.6490 0.0683; neighbours 2 Te at 1.90–2.12 Å
O ×2 at 0.4836 0.6320 0.2946; neighbours 2 Te at 1.88–2.01 Å
O ×2 at 0.6375 0.1850 0.0663; neighbours 2 Te at 1.87–2.16 Å
F ×2 at 0.6704 0.9580 0.7089; neighbours 1 Te at 1.92 Å
F ×2 at 0.1058 0.6992 0.4734; neighbours 1 Te at 1.99 Å
Volume 100.0 Å³ per formula unit, formation energy -246 kcal/mol